Relaxed crystal structures (computed, ±1.2 kcal/mol per atom)

PuCl2
Space group P4_2/mnm (No. 136), 6 atoms in the conventional cell
Cell: a = 7.031 Å, c = 3.653 Å
Pu ×2; neighbours 6 Cl at 2.80–2.84 Å
Cl ×4; neighbours 3 Pu at 2.80–2.84 Å
Volume 90.3 Å³ per formula unit, formation energy -145 kcal/mol
Same arrangement of atoms: PuI2, CrBr2, PuBr2

C3H7N3O5
Space group C2/c (No. 15), 72 atoms in the conventional cell
Cell: a = 12.077 Å, b = 6.673 Å, c = 8.536 Å, β = 114.48 °
H ×4; neighbours 1 N at 1.02 Å
H ×8; neighbours 1 N at 1.03 Å
H ×8; neighbours 1 O at 0.97 Å
H ×8; neighbours 1 O at 0.97 Å
C ×8; neighbours 1 O at 1.22 Å, 2 N at 1.36 Å
C ×4; neighbours 1 O at 1.22 Å, 2 N at 1.37 Å
N ×4; neighbours 1 H at 1.02 Å, 2 C at 1.37 Å
N ×8; neighbours 1 H at 1.03 Å, 2 C at 1.36 Å
O ×8; neighbours 1 C at 1.22 Å
O ×4; neighbours 1 C at 1.22 Å
O ×8; neighbours 2 H at 0.97 Å
Volume 156.5 Å³ per formula unit, formation energy -337 kcal/mol

Fe3SnV2P6O24
Space group R3 (No. 146), 108 atoms in the conventional cell
Cell: a = 8.550 Å, c = 20.388 Å
V ×3; neighbours 6 O at 2.10–2.18 Å
V ×3; neighbours 6 O at 2.07 Å
Fe ×3; neighbours 6 O at 1.91–2.09 Å
Fe ×3; neighbours 6 O at 1.91–2.06 Å
Fe ×3; neighbours 6 O at 1.91–2.10 Å
Sn ×3; neighbours 6 O at 1.96–2.06 Å
P ×9; neighbours 4 O at 1.50–1.55 Å
P ×9; neighbours 4 O at 1.50–1.57 Å
O ×9; neighbours 1 P at 1.50 Å, 1 Fe at 1.91 Å
O ×9; neighbours 1 P at 1.53 Å, 1 Fe at 2.06 Å, 1 V at 2.10 Å
O ×9; neighbours 1 P at 1.52 Å, 1 Sn at 1.96 Å
O ×9; neighbours 1 P at 1.55 Å, 1 V at 2.07 Å, 1 Fe at 2.09 Å
O ×9; neighbours 1 P at 1.50 Å, 1 Fe at 1.91 Å
O ×9; neighbours 1 P at 1.57 Å, 1 Sn at 2.06 Å, 1 V at 2.18 Å
O ×9; neighbours 1 P at 1.56 Å, 1 V at 2.07 Å, 1 Fe at 2.10 Å
O ×9; neighbours 1 P at 1.51 Å, 1 Fe at 1.91 Å
Volume 430.3 Å³ per formula unit, formation energy -1922 kcal/mol
Same arrangement of atoms: Cu2Ti3SnP6O24, Mn2Fe3WP6O24, Co2NiFe3P6O24, Ni2Fe3NbP6O24